Crystal structure (calculated, from a machine-learned potential, ±0.03 eV/atom)

### NaLaMnWO6
Space group F-43m (No. 216), 40 atoms in the conventional cell
Cell: a = 7.929 Å
Na ×4 at 0.5000 0.5000 0.5000
La ×4 at 0.0000 0.0000 0.0000
Mn ×4 at 0.7500 0.7500 0.7500
W ×4 at 0.2500 0.7500 0.7500
O ×24 at 0.2500 0.7500 0.9894
Volume 124.6 Å³ per formula unit, formation energy -2.580 eV/atom
Same arrangement of atoms: KEuHfTiO6, BaCaTbSnO6, BaCaTbBiO6, KLaYBiO6